Relaxed crystal structures (calculated, ±0.05 eV/atom)

TlCdCu3Se4
Space group P-43m (No. 215), 9 atoms in the conventional cell
Cell: a = 5.956 Å
Tl ×1 at 0.5000 0.5000 0.5000
Cd ×1 at 0.0000 0.0000 0.0000
Cu ×3 at 0.5000 0.0000 0.5000
Se ×4 at 0.7508 0.7508 0.7508
Volume 211.3 Å³ per formula unit, formation energy -0.101 eV/atom

Cu2CdSiTe4
Space group I-42m (No. 121), 16 atoms in the conventional cell
Cell: a = 6.096 Å, c = 11.793 Å
Cd ×2 at 0.5000 0.5000 0.5000
Cu ×4 at 0.0000 0.5000 0.2500
Si ×2 at 0.0000 0.0000 0.5000
Te ×8 at 0.2703 0.7297 0.1327
Volume 219.1 Å³ per formula unit, formation energy -0.264 eV/atom

Sm2Cu2Cd
Space group P4/mbm (No. 127), 10 atoms in the conventional cell
Cell: a = 7.579 Å, c = 3.791 Å
Sm ×4 at 0.6768 0.1768 0.5000
Cd ×2 at 0.0000 0.0000 0.0000
Cu ×4 at 0.1184 0.6184 0.0000
Volume 108.9 Å³ per formula unit, formation energy -0.283 eV/atom